Relaxed crystal structures (computed, ±3 kJ/mol per atom)

### Cs2Li3I5
Space group C2 (No. 5), 20 atoms in the conventional cell
Cell: a = 16.523 Å, b = 4.634 Å, c = 10.789 Å, β = 115.52 °
Cs ×4; neighbours 8 I at 3.77–4.30 Å
Li ×4; neighbours 4 I at 2.71–2.72 Å
Li ×2; neighbours 6 I at 3.09–3.11 Å
I ×4; neighbours 3 Li at 2.72–3.10 Å, 3 Cs at 3.83–4.30 Å
I ×4; neighbours 3 Li at 2.71–3.11 Å, 3 Cs at 3.79–3.90 Å
I ×2; neighbours 2 Li at 2.71 Å, 4 Cs at 3.77 Å
Volume 372.8 Å³ per formula unit, formation energy -1512 kJ/mol

### CsLiI2
Space group Cmc2_1 (No. 36), 32 atoms in the conventional cell
Cell: a = 4.565 Å, b = 20.295 Å, c = 13.350 Å
Cs ×4; neighbours 8 I at 3.83–3.88 Å
Cs ×4; neighbours 9 I at 3.86–4.71 Å
Li ×4; neighbours 4 I at 2.70–2.77 Å
Li ×4; neighbours 4 I at 2.72–2.76 Å
I ×4; neighbours 3 Li at 2.72–2.76 Å, 3 Cs at 3.86–4.71 Å
I ×4; neighbours 2 Li at 2.73–2.77 Å, 4 Cs at 3.83–3.89 Å
I ×4; neighbours 1 Li at 2.70 Å, 6 Cs at 3.88–4.13 Å
I ×4; neighbours 2 Li at 2.76 Å, 4 Cs at 3.84–3.86 Å
Volume 154.6 Å³ per formula unit, formation energy -618 kJ/mol

### CsLi3I4
Space group Pm (No. 6), 16 atoms in the conventional cell
Cell: a = 10.798 Å, b = 4.568 Å, c = 11.478 Å, β = 92.79 °
Cs ×1; neighbours 8 I at 3.78–3.96 Å
Cs ×1; neighbours 10 I at 3.83–4.88 Å
Li ×1; neighbours 4 I at 2.75–2.82 Å
Li ×1; neighbours 4 I at 2.70–2.73 Å
Li ×1; neighbours 4 I at 2.75 Å
Li ×1; neighbours 4 I at 2.71–2.75 Å
Li ×1; neighbours 4 I at 2.71–2.77 Å
Li ×1; neighbours 4 I at 2.73–2.76 Å
I ×1; neighbours 2 Li at 2.77 Å, 4 Cs at 3.87–3.96 Å
I ×1; neighbours 2 Li at 2.76–2.82 Å, 4 Cs at 3.92 Å
I ×1; neighbours 2 Li at 2.70–2.75 Å, 4 Cs at 3.78–4.35 Å
I ×1; neighbours 4 Li at 2.71–2.76 Å, 1 Cs at 4.88 Å
I ×1; neighbours 3 Li at 2.73–2.75 Å, 2 Cs at 3.83 Å
I ×1; neighbours 4 Li at 2.71–2.73 Å
I ×1; neighbours 3 Li at 2.73 Å, 2 Cs at 3.83 Å
I ×1; neighbours 4 Li at 2.73–2.75 Å, 1 Cs at 4.87 Å
Volume 282.8 Å³ per formula unit, formation energy -1159 kJ/mol